Crystal structures (calculated, from a machine-learned potential, ±1.2 kcal/mol per atom)

### Y3Co2Ge4
Space group C2/m (No. 12), 18 atoms in the conventional cell
Cell: a = 10.613 Å, b = 4.117 Å, c = 7.988 Å, β = 107.70 °
Y ×4 at 0.6230 0.0000 0.1939; neighbours 4 Co at 2.89–3.22 Å, 8 Ge at 2.94–3.29 Å, 6 Y at 3.39–4.12 Å
Y ×2 at 0.5000 0.5000 0.5000; neighbours 8 Ge at 2.96–3.33 Å, 4 Co at 3.67 Å, 8 Y at 3.72–4.12 Å
Co ×4 at 0.6920 0.0000 0.8708; neighbours 4 Ge at 2.34–2.43 Å, 6 Y at 2.89–3.67 Å, 2 Co at 2.91 Å
Ge ×4 at 0.9042 0.0000 0.0995; neighbours 3 Co at 2.34–2.43 Å, 6 Y at 3.02–3.29 Å
Ge ×4 at 0.7903 0.5000 0.4201; neighbours 1 Co at 2.39 Å, 2 Ge at 2.69 Å, 6 Y at 2.94–3.33 Å
Volume 166.2 Å³ per formula unit, formation energy -169 kcal/mol

### ZnReO4
Space group Cmmm (No. 65), 12 atoms in the conventional cell
Cell: a = 6.436 Å, b = 6.596 Å, c = 3.068 Å
Zn ×2 at 0.0000 0.5000 0.5000; neighbours 6 O at 2.06–2.08 Å
Re ×2 at 0.0000 0.0000 0.0000; neighbours 6 O at 1.81–1.97 Å
O ×4 at 0.7182 0.0000 0.0000; neighbours 1 Re at 1.81 Å, 2 Zn at 2.08 Å
O ×4 at 0.0000 0.8116 0.5000; neighbours 2 Re at 1.97 Å, 1 Zn at 2.06 Å
Volume 65.1 Å³ per formula unit, formation energy -220 kcal/mol

### KAg2
Space group P6_3/mmc (No. 194), 12 atoms in the conventional cell
Cell: a = 5.775 Å, c = 9.842 Å
K ×4 at 0.3333 0.6667 0.0611; neighbours 12 Ag at 3.39–3.49 Å, 4 K at 3.54–3.72 Å
Ag ×2 at 0.0000 0.0000 0.0000; neighbours 6 Ag at 2.96 Å, 6 K at 3.39 Å
Ag ×6 at 0.8346 0.6692 0.2500; neighbours 6 Ag at 2.87–2.96 Å, 6 K at 3.43–3.49 Å
Volume 71.1 Å³ per formula unit, formation energy 5 kcal/mol
Same arrangement of atoms: CaCd2, GdOs2, CeOs2, HoRe2

### LuNi4B
Space group P6/mmm (No. 191), 12 atoms in the conventional cell
Cell: a = 4.911 Å, c = 6.918 Å
Lu ×1 at 0.0000 0.0000 0.0000; neighbours 18 Ni at 2.84–3.17 Å, 2 Lu at 3.46 Å
Lu ×1 at 0.0000 0.0000 0.5000; neighbours 6 B at 2.84 Å, 12 Ni at 2.85 Å, 2 Lu at 3.46 Å
Ni ×2 at 0.3333 0.6667 0.0000; neighbours 9 Ni at 2.46–2.84 Å, 3 Lu at 2.84 Å
Ni ×6 at 0.5000 0.0000 0.7092; neighbours 2 B at 2.03 Å, 7 Ni at 2.46–2.89 Å, 4 Lu at 2.85–3.17 Å
B ×2 at 0.3333 0.6667 0.5000; neighbours 6 Ni at 2.03 Å, 3 Lu at 2.84 Å
Volume 72.3 Å³ per formula unit, formation energy -67 kcal/mol
Same arrangement of atoms: YCo4B, TmFe4B, PrPt4B, TmNi4B

### AlSb2Te2Cl4
Space group P-1 (No. 2), 72 atoms in the conventional cell
Cell: a = 9.411 Å, b = 13.325 Å, c = 17.819 Å, α = 75.58 °, β = 87.92 °, γ = 88.31 °
Al ×2 at 0.0048 0.2526 0.1873; neighbours 4 Cl at 2.13 Å
Al ×2 at 0.5332 0.5234 0.3297; neighbours 4 Cl at 2.13–2.14 Å
Al ×2 at 0.5202 0.0027 0.3369; neighbours 4 Cl at 2.12–2.15 Å
Al ×2 at 0.0203 0.7556 0.1420; neighbours 4 Cl at 2.13–2.16 Å
Sb ×2 at 0.8791 0.2655 0.4165; neighbours 2 Te at 2.82 Å, 1 Sb at 2.93 Å
Sb ×2 at 0.6889 0.2374 0.0531; neighbours 4 Te at 2.82–3.26 Å
Sb ×2 at 0.6693 0.9903 0.9356; neighbours 2 Te at 2.84 Å, 1 Sb at 2.93 Å
Sb ×2 at 0.8107 0.0450 0.4655; neighbours 2 Te at 2.84 Å, 1 Sb at 2.93 Å
Sb ×2 at 0.7074 0.7663 0.9980; neighbours 2 Te at 2.82–2.84 Å, 1 Sb at 2.93 Å
Sb ×2 at 0.8018 0.5113 0.5305; neighbours 4 Te at 2.80–3.28 Å
Sb ×2 at 0.5757 0.5145 0.8926; neighbours 4 Te at 2.80–3.24 Å
Sb ×2 at 0.0430 0.2146 0.6216; neighbours 4 Te at 2.81–3.31 Å
Te ×2 at 0.6265 0.0107 0.0896; neighbours 3 Sb at 2.84–3.00 Å
Te ×2 at 0.3035 0.5144 0.9609; neighbours 3 Sb at 2.80–3.26 Å
Te ×2 at 0.0519 0.4651 0.6142; neighbours 3 Sb at 2.80–3.31 Å
Te ×2 at 0.9385 0.0064 0.6122; neighbours 3 Sb at 2.84–3.02 Å
Te ×2 at 0.8405 0.7553 0.5298; neighbours 3 Sb at 2.81–3.28 Å
Te ×2 at 0.4313 0.2503 0.1372; neighbours 3 Sb at 2.83–3.04 Å
Te ×2 at 0.7724 0.2802 0.5641; neighbours 3 Sb at 2.81–3.01 Å
Te ×2 at 0.4524 0.7325 0.0875; neighbours 3 Sb at 2.82–3.24 Å
Cl ×2 at 0.7872 0.2544 0.2255; neighbours 1 Al at 2.14 Å
Cl ×2 at 0.7322 0.9810 0.2934; neighbours 1 Al at 2.15 Å
Cl ×2 at 0.5063 0.1045 0.5523; neighbours 1 Al at 2.14 Å
Cl ×2 at 0.3172 0.5451 0.2935; neighbours 1 Al at 2.14 Å
Cl ×2 at 0.1383 0.2867 0.2717; neighbours 1 Al at 2.13 Å
Cl ×2 at 0.3722 0.9706 0.2587; neighbours 1 Al at 2.13 Å
Cl ×2 at 0.5423 0.3872 0.4236; neighbours 1 Al at 2.14 Å
Cl ×2 at 0.0557 0.1045 0.1665; neighbours 1 Al at 2.14 Å
Cl ×2 at 0.5978 0.6524 0.3704; neighbours 1 Al at 2.14 Å
Cl ×2 at 0.4933 0.1564 0.3498; neighbours 1 Al at 2.12 Å
Cl ×2 at 0.3345 0.4983 0.7646; neighbours 1 Al at 2.13 Å
Cl ×2 at 0.9138 0.3895 0.8788; neighbours 1 Al at 2.13 Å
Cl ×2 at 0.0418 0.8710 0.0334; neighbours 1 Al at 2.16 Å
Cl ×2 at 0.1960 0.2437 0.8187; neighbours 1 Al at 2.13 Å
Cl ×2 at 0.0371 0.3674 0.0812; neighbours 1 Al at 2.13 Å
Cl ×2 at 0.8468 0.2035 0.7763; neighbours 1 Al at 2.13 Å
Volume 270.3 Å³ per formula unit, formation energy -210 kcal/mol

### Na2MgNb2O6
Space group P-1 (No. 2), 11 atoms in the conventional cell
Cell: a = 5.171 Å, b = 5.211 Å, c = 6.288 Å, α = 69.29 °, β = 66.82 °, γ = 61.27 °
Na ×2 at 0.3348 0.3337 0.9952; neighbours 6 O at 2.38–2.51 Å
Mg ×1 at 0.5000 0.5000 0.5000; neighbours 6 O at 2.04–2.11 Å
Nb ×2 at 0.1397 0.1436 0.5237; neighbours 6 O at 1.95–2.23 Å, 1 Nb at 2.67 Å
O ×2 at 0.2229 0.5565 0.3140; neighbours 2 Nb at 1.95–2.23 Å, 1 Mg at 2.04 Å, 2 Na at 2.41–2.51 Å
O ×2 at 0.5339 0.9137 0.3127; neighbours 2 Nb at 2.00–2.16 Å, 1 Mg at 2.11 Å, 2 Na at 2.40–2.49 Å
O ×2 at 0.9028 0.2482 0.2819; neighbours 2 Nb at 2.04–2.08 Å, 1 Mg at 2.08 Å, 2 Na at 2.38 Å
Volume 133.7 Å³ per formula unit, formation energy -650 kcal/mol

### Na4MnO5
Space group Pnma (No. 62), 40 atoms in the conventional cell
Cell: a = 9.003 Å, b = 7.401 Å, c = 8.068 Å
Na ×8 at 0.1205 0.4962 0.8501; neighbours 6 O at 2.36–2.97 Å
Na ×4 at 0.1422 0.2500 0.2352; neighbours 6 O at 2.31–2.50 Å
Na ×4 at 0.0000 0.0000 0.5000; neighbours 6 O at 2.30–2.54 Å
Mn ×4 at 0.3497 0.2500 0.6482; neighbours 4 O at 1.68–1.73 Å
O ×4 at 0.3939 0.2500 0.1728; neighbours 6 Na at 2.32–2.51 Å
O ×4 at 0.9956 0.2500 0.9911; neighbours 1 Mn at 1.73 Å, 5 Na at 2.37–2.50 Å
O ×8 at 0.3660 0.0609 0.7638; neighbours 1 Mn at 1.69 Å, 4 Na at 2.30–2.50 Å
O ×4 at 0.1893 0.2500 0.5411; neighbours 1 Mn at 1.68 Å, 5 Na at 2.50–2.97 Å
Volume 134.4 Å³ per formula unit, formation energy -371 kcal/mol

### NaPO3
Space group Pnma (No. 62), 60 atoms in the conventional cell
Cell: a = 7.629 Å, b = 7.886 Å, c = 13.130 Å
Na ×8 at 0.3176 0.5034 0.9266; neighbours 5 O at 2.24–2.44 Å
Na ×4 at 0.5372 0.2500 0.7234; neighbours 5 O at 2.37–2.49 Å
P ×8 at 0.2508 0.4324 0.1715; neighbours 4 O at 1.48–1.61 Å
P ×4 at 0.5197 0.2500 0.4622; neighbours 4 O at 1.47–1.61 Å
O ×4 at 0.6372 0.2500 0.5527; neighbours 1 P at 1.49 Å, 3 Na at 2.37–2.44 Å
O ×8 at 0.0689 0.0923 0.1104; neighbours 2 P at 1.61 Å
O ×8 at 0.2828 0.4409 0.7526; neighbours 1 P at 1.48 Å, 3 Na at 2.35–2.49 Å
O ×4 at 0.3277 0.2500 0.4748; neighbours 1 P at 1.47 Å, 2 Na at 2.33 Å
O ×8 at 0.1057 0.5393 0.5981; neighbours 1 P at 1.48 Å, 2 Na at 2.24–2.35 Å
O ×4 at 0.2307 0.7500 0.7253; neighbours 2 P at 1.61 Å
Volume 65.8 Å³ per formula unit, formation energy -291 kcal/mol